## Crystal structures (calculated, ±6 kJ/mol per atom)

Pu2Ni17
Space group P6_3/mmc (No. 194), 38 atoms in the conventional cell
Cell: a = 8.229 Å, c = 7.975 Å
Pu ×2 at 0.0000 0.0000 0.2500; neighbours 18 Ni at 2.88–3.20 Å, 2 Pu at 3.99 Å
Pu ×2 at 0.3333 0.6667 0.7500; neighbours 20 Ni at 2.80–3.10 Å
Ni ×12 at 0.6723 0.6312 0.7500; neighbours 10 Ni at 2.36–2.70 Å, 2 Pu at 2.88–2.95 Å
Ni ×4 at 0.3333 0.6667 0.3993; neighbours 13 Ni at 2.38–2.70 Å, 1 Pu at 2.80 Å
Ni ×6 at 0.5000 0.0000 0.0000; neighbours 10 Ni at 2.37–2.51 Å, 2 Pu at 3.10 Å
Ni ×12 at 0.1652 0.3303 0.9778; neighbours 9 Ni at 2.38–2.59 Å, 3 Pu at 2.97–3.20 Å
Volume 233.9 Å³ per formula unit, formation energy -279 kJ/mol
Same arrangement of atoms: Sm2Zn17, Lu2Zn17, Er2Ni17, Y2Zn17

PuNi4
Space group C2/m (No. 12), 30 atoms in the conventional cell
Cell: a = 4.836 Å, b = 8.388 Å, c = 10.160 Å, β = 99.26 °
Pu ×4 at 0.6258 0.5000 0.3558; neighbours 14 Ni at 2.81–2.90 Å, 3 Pu at 3.35–4.27 Å
Pu ×2 at 0.5000 0.5000 0.0000; neighbours 18 Ni at 2.79–3.15 Å, 2 Pu at 3.57 Å
Ni ×8 at 0.8169 0.7505 0.1982; neighbours 8 Ni at 2.42–2.49 Å, 4 Pu at 2.88–3.13 Å
Ni ×4 at 0.9330 0.5000 0.7989; neighbours 8 Ni at 2.42–2.50 Å, 4 Pu at 2.85–3.15 Å
Ni ×4 at 0.0000 0.6651 0.0000; neighbours 9 Ni at 2.43–2.81 Å, 3 Pu at 2.79–2.81 Å
Ni ×8 at 0.3643 0.8293 0.5948; neighbours 8 Ni at 2.45–2.86 Å, 4 Pu at 2.81–2.89 Å
Volume 67.8 Å³ per formula unit, formation energy -140 kJ/mol

PuNi2
Space group Fd-3m (No. 227), 24 atoms in the conventional cell, origin choice 2
Cell: a = 7.110 Å
Pu ×8 at 0.6250 0.6250 0.1250; neighbours 12 Ni at 2.95 Å, 4 Pu at 3.08 Å
Ni ×16 at 0.7500 0.0000 0.2500; neighbours 6 Ni at 2.51 Å, 6 Pu at 2.95 Å
Volume 44.9 Å³ per formula unit, formation energy -114 kJ/mol
Same arrangement of atoms: YFe2, NbNi2, Be2Ag, ThAl2

Rb2Ni3Se4
Space group Fddd (No. 70), 72 atoms in the conventional cell, origin choice 2
Cell: a = 6.031 Å, b = 10.548 Å, c = 27.273 Å
Rb ×16 at 0.8750 0.8750 0.9529; neighbours 8 Se at 3.52–3.60 Å
Ni ×16 at 0.8750 0.8750 0.6245; neighbours 4 Se at 2.32 Å
Ni ×8 at 0.3750 0.8750 0.8750; neighbours 4 Se at 2.33 Å
Se ×32 at 0.3776 0.7088 0.9313; neighbours 3 Ni at 2.32 Å, 4 Rb at 3.52–3.60 Å
Volume 216.9 Å³ per formula unit, formation energy -685 kJ/mol

Re3Ni
Space group P6_3/mmc (No. 194), 8 atoms in the conventional cell
Cell: a = 5.372 Å, c = 4.335 Å
Re ×6 at 0.8335 0.1665 0.7500; neighbours 8 Re at 2.66–2.69 Å, 4 Ni at 2.67–2.69 Å
Ni ×2 at 0.6667 0.3333 0.2500; neighbours 12 Re at 2.67–2.69 Å
Volume 54.2 Å³ per formula unit, formation energy -33 kJ/mol
Same arrangement of atoms: Rh3Al, TlIn3, Pm3Dy, Tl3Sn

Ti2ReNi
Space group Fm-3m (No. 225), 16 atoms in the conventional cell
Cell: a = 6.110 Å
Ti ×8 at 0.2500 0.7500 0.7500; neighbours 4 Ni at 2.65 Å, 4 Re at 2.65 Å, 6 Ti at 3.05 Å
Re ×4 at 0.5000 0.5000 0.5000; neighbours 8 Ti at 2.65 Å, 6 Ni at 3.05 Å
Ni ×4 at 0.5000 0.0000 0.5000; neighbours 8 Ti at 2.65 Å, 6 Re at 3.05 Å
Volume 57.0 Å³ per formula unit, formation energy -143 kJ/mol
Same arrangement of atoms: Ti2TcRh, Er2IrRh, YbAg2Pb, YbPd2Pb